## Relaxed crystal structures (calculated, from a machine-learned potential, ±0.7 kcal/mol per atom)

### K2MgFe4P6O16F12
Space group P-1 (No. 2), 41 atoms in the conventional cell
Cell: a = 7.292 Å, b = 7.424 Å, c = 10.531 Å, α = 78.42 °, β = 70.08 °, γ = 89.37 °
K ×2 at 0.5609 0.0747 0.1880; neighbours 6 F at 2.68–3.41 Å, 6 O at 2.69–3.53 Å
Mg ×1 at 0.0000 0.5000 0.5000; neighbours 2 F at 2.00 Å, 4 O at 2.02–2.07 Å
Fe ×2 at 0.1881 0.3046 0.6855; neighbours 2 F at 2.00–2.23 Å, 4 O at 2.01–2.27 Å
Fe ×1 at 0.0000 0.5000 0.0000; neighbours 2 F at 1.92 Å, 4 O at 1.96–2.05 Å
Fe ×1 at 0.0000 0.0000 0.5000; neighbours 4 O at 1.96–1.99 Å, 2 F at 2.01 Å
P ×2 at 0.3612 0.7369 0.5124; neighbours 3 O at 1.50–1.52 Å, 1 F at 1.56 Å
P ×2 at 0.0652 0.0893 0.1787; neighbours 3 O at 1.50–1.52 Å, 1 F at 1.58 Å
P ×2 at 0.2739 0.5928 0.1557; neighbours 2 O at 1.48 Å, 2 F at 1.53 Å
O ×2 at 0.2434 0.5578 0.5388; neighbours 1 P at 1.52 Å, 1 Mg at 2.02 Å, 1 Fe at 2.12 Å
O ×2 at 0.2375 0.9003 0.5267; neighbours 1 P at 1.50 Å, 1 Fe at 1.96 Å, 1 K at 3.53 Å
O ×2 at 0.0886 0.0513 0.8091; neighbours 1 P at 1.50 Å, 1 Fe at 2.04 Å, 1 K at 2.72 Å
O ×2 at 0.0169 0.2847 0.1371; neighbours 1 P at 1.50 Å, 1 Fe at 1.96 Å, 1 K at 3.51 Å
O ×2 at 0.8575 0.9399 0.7026; neighbours 1 P at 1.52 Å, 1 Fe at 1.99 Å, 1 K at 2.87 Å
O ×2 at 0.8855 0.4089 0.7121; neighbours 1 P at 1.48 Å, 1 Mg at 2.07 Å, 1 Fe at 2.27 Å
O ×2 at 0.7702 0.3729 0.9741; neighbours 1 P at 1.48 Å, 1 Fe at 2.05 Å, 1 K at 2.83 Å
O ×2 at 0.4641 0.2293 0.6178; neighbours 1 P at 1.50 Å, 1 Fe at 2.01 Å, 1 K at 2.69 Å
F ×2 at 0.0916 0.2449 0.5176; neighbours 1 Mg at 2.00 Å, 2 Fe at 2.01–2.23 Å
F ×2 at 0.1778 0.4066 0.8500; neighbours 2 Fe at 1.92–2.00 Å
F ×2 at 0.7479 0.9416 0.9440; neighbours 1 P at 1.58 Å, 2 K at 2.84–3.04 Å
F ×2 at 0.3845 0.4174 0.1678; neighbours 1 P at 1.53 Å, 1 K at 2.84 Å
F ×2 at 0.5577 0.2876 0.3663; neighbours 1 P at 1.56 Å, 1 K at 2.68 Å
F ×2 at 0.5632 0.2643 0.8641; neighbours 1 P at 1.53 Å, 2 K at 2.90–3.41 Å
Volume 524.0 Å³ per formula unit, formation energy -2489 kcal/mol

### K2MgFe4P6O16F12
Space group P1 (No. 1), 41 atoms in the conventional cell
Cell: a = 7.610 Å, b = 7.943 Å, c = 9.678 Å, α = 72.37 °, β = 79.58 °, γ = 89.64 °
K ×1 at 0.1639 0.7718 0.2527; neighbours 4 F at 2.57–3.02 Å, 4 O at 2.78–3.43 Å
K ×1 at 0.8963 0.2688 0.7684; neighbours 5 F at 2.68–3.18 Å, 5 O at 2.74–3.14 Å
Mg ×1 at 0.7873 0.6040 0.1483; neighbours 2 F at 1.89–2.14 Å, 3 O at 1.92–2.04 Å
Fe ×1 at 0.3092 0.6541 0.6537; neighbours 2 F at 1.91–2.01 Å, 4 O at 1.96–2.05 Å
Fe ×1 at 0.6784 0.2617 0.3712; neighbours 3 O at 1.92–2.12 Å, 2 F at 1.97–2.26 Å
Fe ×1 at 0.4830 0.4982 0.9987; neighbours 2 F at 1.98–2.08 Å, 4 O at 2.05–2.27 Å
Fe ×1 at 0.0006 0.0022 0.5210; neighbours 2 F at 1.94–1.97 Å, 4 O at 1.96–2.03 Å
P ×1 at 0.7194 0.7068 0.4607; neighbours 3 O at 1.50 Å, 1 F at 1.57 Å
P ×1 at 0.2793 0.3301 0.5202; neighbours 3 O at 1.49–1.51 Å, 1 F at 1.57 Å
P ×1 at 0.0681 0.2712 0.1759; neighbours 3 O at 1.48–1.54 Å, 1 F at 1.57 Å
P ×1 at 0.9375 0.7260 0.8498; neighbours 3 O at 1.49–1.51 Å, 1 F at 1.64 Å
P ×1 at 0.6044 0.1006 0.1172; neighbours 2 O at 1.47 Å, 2 F at 1.54 Å
P ×1 at 0.3970 0.9026 0.8476; neighbours 2 O at 1.48 Å, 2 F at 1.53 Å
O ×1 at 0.5182 0.7046 0.4919; neighbours 1 P at 1.51 Å, 1 Fe at 1.97 Å
O ×1 at 0.4739 0.2978 0.5049; neighbours 1 P at 1.49 Å, 1 Fe at 1.92 Å
O ×1 at 0.8138 0.8447 0.5015; neighbours 1 P at 1.50 Å, 1 Fe at 1.97 Å, 1 K at 3.43 Å
O ×1 at 0.1589 0.1670 0.5625; neighbours 1 P at 1.50 Å, 1 Fe at 1.96 Å, 1 K at 2.85 Å
O ×1 at 0.0714 0.6074 0.8018; neighbours 1 P at 1.49 Å, 1 Fe at 2.05 Å, 1 K at 3.14 Å
O ×1 at 0.9123 0.3817 0.2166; neighbours 1 P at 1.54 Å, 1 Mg at 1.99 Å, 1 Fe at 2.12 Å
O ×1 at 0.2381 0.3748 0.1031; neighbours 1 P at 1.48 Å, 1 Fe at 2.05 Å
O ×1 at 0.7599 0.6355 0.9361; neighbours 1 P at 1.51 Å, 1 Mg at 2.04 Å, 1 Fe at 2.27 Å
O ×1 at 0.9320 0.9060 0.7438; neighbours 1 P at 1.49 Å, 1 Fe at 2.03 Å, 1 K at 2.97 Å
O ×1 at 0.0756 0.1047 0.3019; neighbours 1 P at 1.51 Å, 1 Fe at 2.00 Å, 1 K at 2.88 Å
O ×1 at 0.3654 0.8651 0.7135; neighbours 1 P at 1.48 Å, 1 Fe at 2.00 Å
O ×1 at 0.6382 0.0887 0.2645; neighbours 1 P at 1.47 Å, 1 Fe at 2.01 Å
O ×1 at 0.3947 0.7561 0.9861; neighbours 1 P at 1.48 Å, 1 Fe at 2.13 Å, 1 K at 2.88 Å
O ×1 at 0.6226 0.2681 0.9956; neighbours 1 P at 1.47 Å, 1 Fe at 2.11 Å, 1 K at 2.74 Å
O ×1 at 0.2179 0.4452 0.6165; neighbours 1 P at 1.51 Å, 1 Fe at 1.96 Å, 1 K at 2.76 Å
O ×1 at 0.7972 0.6975 0.3083; neighbours 1 P at 1.51 Å, 1 Mg at 1.92 Å, 1 K at 2.78 Å
F ×1 at 0.1749 0.8193 0.5128; neighbours 2 Fe at 1.97–2.01 Å, 1 K at 2.67 Å
F ×1 at 0.8228 0.1767 0.5253; neighbours 2 Fe at 1.94–1.97 Å, 1 K at 2.81 Å
F ×1 at 0.4402 0.5203 0.7978; neighbours 2 Fe at 1.91–1.98 Å
F ×1 at 0.5679 0.4713 0.1968; neighbours 1 Mg at 1.89 Å, 2 Fe at 2.08–2.26 Å
F ×1 at 0.0048 0.7626 0.9908; neighbours 1 P at 1.64 Å, 1 Mg at 2.14 Å, 1 K at 3.02 Å
F ×1 at 0.0068 0.1992 0.0565; neighbours 1 P at 1.57 Å, 1 K at 2.95 Å
F ×1 at 0.4184 0.0113 0.1369; neighbours 1 P at 1.54 Å, 1 K at 2.57 Å
F ×1 at 0.5704 0.0182 0.8087; neighbours 1 P at 1.53 Å, 1 K at 3.08 Å
F ×1 at 0.2447 0.4436 0.3649; neighbours 1 P at 1.57 Å, 1 K at 2.62 Å
F ×1 at 0.7685 0.5270 0.5666; neighbours 1 P at 1.57 Å, 1 K at 2.68 Å
F ×1 at 0.2639 0.0380 0.8815; neighbours 1 P at 1.54 Å
F ×1 at 0.7189 0.9658 0.0590; neighbours 1 P at 1.55 Å, 1 K at 3.18 Å
Volume 547.6 Å³ per formula unit, formation energy -2447 kcal/mol

### KFe2P3O8F6
Space group P-1 (No. 2), 40 atoms in the conventional cell
Cell: a = 7.104 Å, b = 7.533 Å, c = 10.384 Å, α = 101.05 °, β = 109.88 °, γ = 90.06 °
K ×2 at 0.7864 0.0746 0.8059; neighbours 6 F at 2.67–3.04 Å, 5 O at 2.71–3.15 Å
Fe ×2 at 0.6615 0.3224 0.3315; neighbours 4 O at 1.92–2.03 Å, 2 F at 1.94–1.97 Å
Fe ×1 at 0.5000 0.5000 0.0000; neighbours 2 F at 1.93 Å, 4 O at 1.96–2.01 Å
Fe ×1 at 0.0000 0.0000 0.5000; neighbours 2 F at 1.95 Å, 4 O at 1.95–2.01 Å
P ×2 at 0.6567 0.7250 0.5059; neighbours 3 O at 1.50 Å, 1 F at 1.56 Å
P ×2 at 0.3111 0.0862 0.8222; neighbours 3 O at 1.50 Å, 1 F at 1.58 Å
P ×2 at 0.0471 0.5878 0.8378; neighbours 2 O at 1.47 Å, 2 F at 1.53–1.55 Å
O ×2 at 0.7418 0.5627 0.4441; neighbours 1 P at 1.50 Å, 1 Fe at 1.92 Å
O ×2 at 0.7952 0.8948 0.5555; neighbours 1 P at 1.51 Å, 1 Fe at 1.95 Å, 1 K at 2.71 Å
O ×2 at 0.5785 0.0769 0.2106; neighbours 1 P at 1.50 Å, 1 Fe at 1.99 Å, 1 K at 2.77 Å
O ×2 at 0.4587 0.2470 0.8985; neighbours 1 P at 1.50 Å, 1 Fe at 1.96 Å, 1 K at 3.01 Å
O ×2 at 0.8675 0.8803 0.2975; neighbours 1 P at 1.51 Å, 1 Fe at 2.01 Å, 1 K at 3.04 Å
O ×2 at 0.9003 0.3370 0.2673; neighbours 1 P at 1.47 Å, 1 Fe at 2.03 Å
O ×2 at 0.7977 0.4796 0.0492; neighbours 1 P at 1.48 Å, 1 Fe at 2.01 Å
O ×2 at 0.4231 0.3018 0.3816; neighbours 1 P at 1.50 Å, 1 Fe at 1.95 Å, 1 K at 3.15 Å
F ×2 at 0.8368 0.2079 0.4754; neighbours 2 Fe at 1.94–1.95 Å
F ×2 at 0.5064 0.4213 0.1678; neighbours 2 Fe at 1.93–1.97 Å
F ×2 at 0.7850 0.9577 0.0702; neighbours 1 P at 1.58 Å, 2 K at 2.91–3.04 Å
F ×2 at 0.8742 0.4420 0.7677; neighbours 1 P at 1.53 Å, 1 K at 2.96 Å
F ×2 at 0.5275 0.2331 0.6162; neighbours 1 P at 1.56 Å, 1 K at 2.67 Å
F ×2 at 0.0572 0.2649 0.0910; neighbours 1 P at 1.55 Å, 2 K at 3.00–3.03 Å
Volume 255.8 Å³ per formula unit, formation energy -1183 kcal/mol

### KFePO4F
Space group Pna2_1 (No. 33), 64 atoms in the conventional cell
Cell: a = 12.802 Å, b = 6.335 Å, c = 10.611 Å
K ×4 at 0.8754 0.2725 0.2042; neighbours 2 F at 2.62–2.86 Å, 6 O at 2.69–3.01 Å
K ×4 at 0.3950 0.8049 0.9450; neighbours 2 F at 2.67–3.00 Å, 7 O at 2.71–3.09 Å
Fe ×4 at 0.7532 0.2512 0.7487; neighbours 4 O at 1.96–2.04 Å, 2 F at 1.96–1.99 Å
Fe ×4 at 0.8887 0.9936 0.4988; neighbours 4 O at 1.91–2.01 Å, 2 F at 2.00–2.03 Å
P ×4 at 0.8162 0.4980 0.4959; neighbours 4 O at 1.53–1.54 Å
P ×4 at 0.4998 0.6720 0.2478; neighbours 4 O at 1.53 Å
O ×4 at 0.6133 0.8075 0.9688; neighbours 1 P at 1.53 Å, 1 Fe at 2.01 Å, 2 K at 2.81 Å
O ×4 at 0.1155 0.3096 0.0229; neighbours 1 P at 1.53 Å, 1 Fe at 1.94 Å
O ×4 at 0.7451 0.5350 0.3805; neighbours 1 P at 1.54 Å, 1 Fe at 1.96 Å, 2 K at 2.88–3.01 Å
O ×4 at 0.0132 0.0191 0.8592; neighbours 1 P at 1.54 Å, 1 Fe at 1.94 Å, 2 K at 2.71–2.86 Å
O ×4 at 0.9898 0.0317 0.6298; neighbours 1 P at 1.54 Å, 1 Fe at 1.91 Å, 2 K at 2.71–3.00 Å
O ×4 at 0.7571 0.9522 0.1075; neighbours 1 P at 1.54 Å, 1 Fe at 1.97 Å, 2 K at 2.73–2.96 Å
O ×4 at 0.9040 0.3113 0.7663; neighbours 1 P at 1.53 Å, 1 Fe at 1.98 Å, 1 K at 3.09 Å
O ×4 at 0.5977 0.1909 0.7311; neighbours 1 P at 1.53 Å, 1 Fe at 2.04 Å, 2 K at 2.69–3.04 Å
F ×4 at 0.7269 0.4806 0.8685; neighbours 2 Fe at 1.96–2.03 Å, 2 K at 2.67–2.86 Å
F ×4 at 0.7301 0.5276 0.1192; neighbours 2 Fe at 1.99 Å, 2 K at 2.62–3.00 Å
Volume 107.6 Å³ per formula unit, formation energy -460 kcal/mol

### K2Fe2P2O7F2
Space group Pbcn (No. 60), 60 atoms in the conventional cell
Cell: a = 7.160 Å, b = 11.412 Å, c = 10.687 Å
K ×8 at 0.0680 0.3167 0.9443; neighbours 8 O at 2.66–3.35 Å, 2 F at 2.99 Å
Fe ×4 at 0.5000 0.3824 0.7500; neighbours 4 O at 1.86–2.29 Å
Fe ×4 at 0.5000 0.5000 0.5000; neighbours 4 O at 1.85–2.34 Å
P ×8 at 0.6952 0.0779 0.7170; neighbours 3 O at 1.48–1.59 Å, 1 F at 1.57 Å
O ×8 at 0.2173 0.4678 0.7108; neighbours 1 P at 1.48 Å, 1 Fe at 2.29 Å, 2 K at 3.15–3.22 Å
O ×8 at 0.9425 0.1387 0.0819; neighbours 2 Fe at 1.85 Å, 2 K at 2.66–2.74 Å
O ×8 at 0.7745 0.4175 0.0803; neighbours 1 P at 1.48 Å, 1 Fe at 2.34 Å, 3 K at 2.80–3.25 Å
O ×4 at 0.5000 0.8629 0.2500; neighbours 2 P at 1.59 Å, 2 K at 3.35 Å
F ×8 at 0.8192 0.1753 0.7784; neighbours 1 P at 1.57 Å, 2 K at 2.99 Å
Volume 218.3 Å³ per formula unit, formation energy -753 kcal/mol

### KFeSO4F
Space group C2/c (No. 15), 128 atoms in the conventional cell
Cell: a = 13.727 Å, b = 8.470 Å, c = 14.865 Å, β = 91.88 °
K ×8 at 0.6316 0.1307 0.4470; neighbours 2 F at 2.61–2.68 Å, 8 O at 2.62–3.52 Å
K ×8 at 0.8746 0.1156 0.0807; neighbours 8 O at 2.64–3.43 Å, 2 F at 2.81–2.99 Å
Fe ×8 at 0.2515 0.8769 0.2522; neighbours 2 F at 1.97 Å, 4 O at 2.11–2.36 Å
Fe ×4 at 0.5000 0.3265 0.2500; neighbours 2 F at 2.02 Å, 4 O at 2.09–2.14 Å
Fe ×4 at 0.5000 0.9212 0.2500; neighbours 2 F at 1.99 Å, 4 O at 2.13–2.18 Å
S ×8 at 0.6359 0.1309 0.1142; neighbours 4 O at 1.45–1.50 Å
S ×8 at 0.3904 0.6215 0.3586; neighbours 4 O at 1.46–1.50 Å
O ×8 at 0.6990 0.2683 0.1322; neighbours 1 S at 1.47 Å, 1 Fe at 2.11 Å, 2 K at 2.86–3.43 Å
O ×8 at 0.3051 0.9857 0.3749; neighbours 1 S at 1.48 Å, 1 Fe at 2.15 Å, 2 K at 2.80–2.93 Å
O ×8 at 0.5922 0.1395 0.0242; neighbours 1 S at 1.45 Å, 3 K at 2.62–3.12 Å
O ×8 at 0.5558 0.1268 0.1805; neighbours 1 S at 1.50 Å, 2 Fe at 2.14–2.18 Å, 1 K at 3.15 Å
O ×8 at 0.0463 0.9823 0.1507; neighbours 1 S at 1.47 Å, 1 Fe at 2.09 Å, 1 K at 2.78 Å
O ×8 at 0.5485 0.7634 0.1495; neighbours 1 S at 1.47 Å, 1 Fe at 2.13 Å, 2 K at 2.85–3.38 Å
O ×8 at 0.1553 0.8819 0.5542; neighbours 1 S at 1.46 Å, 3 K at 2.67–2.93 Å
O ×8 at 0.8129 0.1222 0.2847; neighbours 1 S at 1.50 Å, 2 Fe at 2.32–2.36 Å, 2 K at 3.18–3.52 Å
F ×8 at 0.6306 0.3369 0.3167; neighbours 2 Fe at 1.97–2.02 Å, 2 K at 2.61–2.81 Å
F ×8 at 0.3707 0.9167 0.1858; neighbours 2 Fe at 1.97–1.99 Å, 2 K at 2.68–2.99 Å
Volume 108.0 Å³ per formula unit, formation energy -376 kcal/mol

---

## Isostructural K2LiMF6, M = Al, Ga, In and Tl, Fm-3m (No. 225) (±3 kJ/mol per atom)

compound	a (Å)	volume per formula unit (Å³)	formation energy (kJ/mol)
K2LiAlF6	7.775	117.5	-3404
K2LiGaF6	7.880	122.3	-3034
K2LiInF6	8.157	135.7	-2913
K2LiTlF6	8.277	141.7	-2562

---

## Mixtures of solids and their lowest-energy products at 0 K

KF + Ga: no products of lower energy found
HfSe2 + In: no products of lower energy found
4 RhI3 + 3 Zr = 4 Rh + 3 ZrI4   -10.16 ± 0.4 eV
ScI3 + MnI2: no products of lower energy found

---

## Isostructural K2AF5, A = Sm, Eu, Gd, Tb, Dy, Ho, Er, Tm, Yb and Lu, Pnma (No. 62) (±0.03 eV per atom)

compound,a (Å),b (Å),c (Å),energy of formation (eV per formula unit)
K2SmF5,10.711,7.412,6.562,-29.62
K2EuF5,10.719,7.373,6.561,-28.74
K2GdF5,10.706,7.328,6.558,-29.69
K2TbF5,10.690,7.292,6.548,-29.78
K2DyF5,10.671,7.278,6.532,-29.88
K2HoF5,10.677,7.232,6.526,-29.95
K2ErF5,10.672,7.203,6.518,-30.02
K2TmF5,10.659,7.172,6.512,-30.00
K2YbF5,10.656,7.144,6.506,-29.34
K2LuF5,10.659,7.097,6.504,-29.96

---

## Solid-state reactions, energies at 0 K

6 KF + Lu2Se3 = 3 K2Se + 2 LuF3
Formation energies (eV): KF -5.888; Lu2Se3 -10.598; K2Se -3.842; LuF3 -17.445.
ΔE = 3×(-3.842) + 2×(-17.445) − 6×(-5.888) − 1×(-10.598) ≈ -0.49 ± 0.5 eV

3 CdI2 + Y2O3 = 3 CdO + 2 YI3
Formation energies (eV): CdI2 -2.130; Y2O3 -19.940; CdO -2.662; YI3 -6.544.
ΔE = 3×(-2.662) + 2×(-6.544) − 3×(-2.130) − 1×(-19.940) ≈ 5.26 ± 0.2 eV

ZnTe + CdSe = ZnSe + CdTe
Formation energies (eV): ZnTe -1.21; CdSe -1.51; ZnSe -1.85; CdTe -1.06.
ΔE = 1×(-1.85) + 1×(-1.06) − 1×(-1.21) − 1×(-1.51) = -0.19 ± 0.12 eV

3 Rb2O + 2 GaF3 = 6 RbF + Ga2O3
Formation energies (eV): Rb2O -3.358; GaF3 -11.765; RbF -5.779; Ga2O3 -11.388.
ΔE = 6×(-5.779) + 1×(-11.388) − 3×(-3.358) − 2×(-11.765) ≈ -12.46 ± 0.3 eV

3 CdS + Gd2Te3 = 3 CdTe + Gd2S3
Formation energies (eV): CdS -1.60; Gd2Te3 -8.19; CdTe -1.06; Gd2S3 -11.97.
ΔE = 3×(-1.06) + 1×(-11.97) − 3×(-1.60) − 1×(-8.19) = -2.16 ± 0.3 eV

ZrSe2 + HfTe2 = ZrTe2 + HfSe2
Formation energies (eV): ZrSe2 -4.563; HfTe2 -2.971; ZrTe2 -3.079; HfSe2 -4.607.
ΔE = 1×(-3.079) + 1×(-4.607) − 1×(-4.563) − 1×(-2.971) ≈ -0.15 ± 0.18 eV

---

## Mixtures of solids and their lowest-energy products at 0 K

5 KF + Lu → 3 K + K2LuF5   -12 ± 5 kcal/mol
2 UF6 + Ir → IrF3 + U2F9   -28 ± 7 kcal/mol
CoF2 + Rh: no products of lower energy found